Relaxed crystal structures (calculated, machine-learned potential, ±0.05 eV per atom)

### Na2MgZrP2SO12
Space group Cc (No. 9), 76 atoms in the conventional cell
Cell: a = 15.163 Å, b = 8.851 Å, c = 8.923 Å, β = 124.77 °
Na ×4 at 0.3127 0.5693 0.7363; neighbours 7 O at 2.31–2.88 Å
Na ×4 at 0.7271 0.7386 0.4824; neighbours 6 O at 2.26–2.76 Å
Mg ×4 at 0.6042 0.7494 0.0606; neighbours 6 O at 1.99–2.19 Å
Zr ×4 at 0.4007 0.2512 0.9386; neighbours 6 O at 1.98–2.16 Å
P ×4 at 0.5030 0.4584 0.7458; neighbours 4 O at 1.49–1.58 Å
P ×4 at 0.1536 0.4042 0.7706; neighbours 4 O at 1.50–1.56 Å
S ×4 at 0.8551 0.4002 0.7528; neighbours 4 O at 1.44–1.48 Å
O ×4 at 0.0552 0.0682 0.9006; neighbours 1 P at 1.49 Å, 1 Mg at 1.99 Å
O ×4 at 0.9589 0.3586 0.9115; neighbours 1 S at 1.44 Å, 1 Mg at 2.05 Å
O ×4 at 0.1684 0.3649 0.9474; neighbours 1 P at 1.50 Å, 1 Mg at 2.03 Å, 1 Na at 2.31 Å
O ×4 at 0.9246 0.9528 0.0638; neighbours 1 P at 1.57 Å, 1 Zr at 2.03 Å, 2 Na at 2.61–2.88 Å
O ×4 at 0.0446 0.6601 0.1067; neighbours 1 P at 1.56 Å, 1 Zr at 1.98 Å
O ×4 at 0.8455 0.6405 0.0831; neighbours 1 S at 1.48 Å, 1 Zr at 2.13 Å
O ×4 at 0.5780 0.6405 0.2319; neighbours 1 P at 1.50 Å, 1 Mg at 2.03 Å, 1 Na at 2.26 Å
O ×4 at 0.1625 0.4274 0.2518; neighbours 1 P at 1.51 Å, 1 Mg at 2.11 Å, 2 Na at 2.36–2.38 Å
O ×4 at 0.7707 0.6758 0.2558; neighbours 1 S at 1.46 Å, 1 Mg at 2.19 Å, 2 Na at 2.38–2.52 Å
O ×4 at 0.4223 0.3564 0.7586; neighbours 1 P at 1.58 Å, 1 Zr at 2.04 Å, 2 Na at 2.44–2.76 Å
O ×4 at 0.8394 0.5662 0.7456; neighbours 1 S at 1.48 Å, 1 Zr at 2.16 Å, 1 Na at 2.49 Å
O ×4 at 0.2408 0.3252 0.7562; neighbours 1 P at 1.56 Å, 1 Zr at 2.11 Å, 2 Na at 2.45–2.47 Å
Volume 245.9 Å³ per formula unit, formation energy -50.63 eV per formula unit

### Mg14MoCd
Space group P-6m2 (No. 187), 16 atoms in the conventional cell
Cell: a = 6.253 Å, c = 10.023 Å
Mg ×3 at 0.9999 0.5000 0.0000; neighbours 10 Mg at 3.05–3.13 Å, 2 Mo at 3.13 Å
Mg ×3 at 0.0011 0.5006 0.5000; neighbours 10 Mg at 3.09–3.17 Å, 2 Cd at 3.13 Å
Mg ×6 at 0.1599 0.8401 0.2423; neighbours 1 Mo at 2.98 Å, 10 Mg at 3.00–3.25 Å, 1 Cd at 3.11 Å
Mg ×2 at 0.6667 0.3333 0.2508; neighbours 12 Mg at 3.09–3.13 Å
Cd ×1 at 0.0000 0.0000 0.5000; neighbours 12 Mg at 3.11–3.13 Å
Mo ×1 at 0.0000 0.0000 0.0000; neighbours 12 Mg at 2.98–3.13 Å
Volume 339.4 Å³ per formula unit, formation energy 1.46 eV per formula unit
Same arrangement of atoms: Mg14GaBi, Mg14NbMn, Mg14TiSi, RbMg14Ti

### Co7Sb2O12
Space group C2/m (No. 12), 84 atoms in the conventional cell
Cell: a = 10.458 Å, b = 5.961 Å, c = 15.133 Å, β = 90.17 °
Co ×4 at 0.8325 0.5000 0.9696; neighbours 4 O at 1.95–2.02 Å
Co ×4 at 0.9920 0.0000 0.6404; neighbours 4 O at 1.87–2.10 Å
Co ×4 at 0.6616 0.0000 0.2935; neighbours 4 O at 1.94–2.08 Å
Co ×4 at 0.6662 0.5000 0.1627; neighbours 6 O at 1.99–2.22 Å
Co ×4 at 0.7500 0.2500 0.5000; neighbours 6 O at 2.06–2.14 Å
Co ×8 at 0.9166 0.7513 0.1636; neighbours 6 O at 2.00–2.19 Å
Sb ×4 at 0.6710 0.0000 0.6715; neighbours 6 O at 1.92–2.12 Å
Sb ×2 at 0.5000 0.5000 0.0000; neighbours 6 O at 1.99 Å
Sb ×2 at 0.5000 0.0000 0.5000; neighbours 6 O at 1.95–2.01 Å
O ×4 at 0.9976 0.0000 0.7636; neighbours 4 Co at 1.87–2.05 Å
O ×4 at 0.6571 0.0000 0.4309; neighbours 1 Sb at 1.95 Å, 3 Co at 2.06–2.08 Å
O ×4 at 0.8320 0.5000 0.0986; neighbours 4 Co at 1.95–2.00 Å
O ×4 at 0.6523 0.5000 0.9215; neighbours 1 Sb at 1.99 Å, 3 Co at 2.02–2.09 Å
O ×4 at 0.8133 0.0000 0.5845; neighbours 1 Sb at 1.99 Å, 3 Co at 2.05–2.07 Å
O ×4 at 0.9828 0.5000 0.2580; neighbours 1 Sb at 1.93 Å, 3 Co at 1.94–2.18 Å
O ×8 at 0.9241 0.7693 0.9207; neighbours 1 Sb at 1.99 Å, 3 Co at 2.01–2.10 Å
O ×8 at 0.5833 0.7755 0.5812; neighbours 2 Sb at 2.01–2.12 Å, 2 Co at 2.10–2.14 Å
O ×8 at 0.7573 0.2641 0.2574; neighbours 1 Sb at 1.92 Å, 3 Co at 1.94–2.22 Å
Volume 235.8 Å³ per formula unit, formation energy -29.45 eV per formula unit

* * *

Relaxed crystal structure (±0.03 eV/atom)

### BaSrBiSbO6
Space group P-1 (No. 2), 20 atoms in the conventional cell
Cell: a = 5.958 Å, b = 5.970 Å, c = 8.423 Å, α = 89.65 °, β = 89.51 °, γ = 89.82 °
Ba ×2 at 0.9958 0.9780 0.7496
Sr ×2 at 0.5082 0.4689 0.7520
Bi ×1 at 0.0000 0.5000 0.0000
Bi ×1 at 0.5000 0.0000 0.5000
Sb ×1 at 0.5000 0.0000 0.0000
Sb ×1 at 0.0000 0.5000 0.5000
O ×2 at 0.2356 0.8013 0.0262
O ×2 at 0.2598 0.2993 0.4514
O ×2 at 0.3115 0.2709 0.0446
O ×2 at 0.2038 0.7581 0.4647
O ×2 at 0.4405 0.0387 0.7697
O ×2 at 0.0834 0.4959 0.7294
Volume 149.8 Å³ per formula unit, formation energy -2.270 eV/atom